# Mixtures of solids and their lowest-energy products at 0 K (calculated)

AlF3 + YF3: no products of lower energy found
CdI2 + 2 Na -> Cd + 2 NaI   -3.88 ± 0.1 eV
TlI3 + AsI3: no products of lower energy found
PdO + Dy2O3: no products of lower energy found
Be3N2 + La: no products of lower energy found
GaF3 + HgF2: no products of lower energy found
Tm2Se3 + Mg -> MgSe + 2 TmSe   -0.45 ± 0.2 eV
MnF4 + HF: no products of lower energy found
BaO + Nd2O3 -> BaNd2O4   -0.19 ± 0.12 eV
HoCl3 + PmCl3: no products of lower energy found

---

# Crystal structures of Na2MgAlF7 (±7 kJ/mol)

A) Imma, 126.5 Å³ per formula unit, relative energy 0.0 kJ/mol
   Na: 8 F at 2.40–2.73 Å
   Na: 8 F at 2.20–2.67 Å
   Mg: 6 F at 1.94 Å
   Al: 6 F at 1.79–1.83 Å
   F: 2 Mg at 1.94 Å, 2 Na at 2.67 Å
   F: 1 Al at 1.83 Å, 3 Na at 2.20–2.40 Å
   F: 1 Al at 1.79 Å, 1 Mg at 1.95 Å, 2 Na at 2.52–2.73 Å

B) Ima2, 126.5 Å³ per formula unit, relative energy 0.0 kJ/mol
   Na: 8 F at 2.40–2.75 Å
   Na: 8 F at 2.20–2.68 Å
   Mg: 6 F at 1.93–1.95 Å
   Al: 6 F at 1.79–1.83 Å
   F: 1 Al at 1.79 Å, 1 Mg at 1.95 Å, 2 Na at 2.53–2.70 Å
   F: 1 Al at 1.79 Å, 1 Mg at 1.95 Å, 2 Na at 2.51–2.75 Å
   F: 2 Mg at 1.93 Å, 2 Na at 2.68 Å
   F: 1 Al at 1.83 Å, 3 Na at 2.20–2.40 Å

---

# Median bond lengths in relaxed crystals

| bond | neighbours | average length, median (Å) | average length, middle 80% (Å) | crystals | example |
| --- | --- | --- | --- | --- | --- |
| Al(III)–F | 6 | 1.80 | 1.79–1.81 | 103 | CsAlF4 |
| Ga(III)–F | 6 | 1.88 | 1.87–1.90 | 45 | BaCdGaF7 |
| In(III)–F | 6 | 2.06 | 2.05–2.07 | 39 | Cs3InF6 |
| Tl(III)–F | 6 | 2.13 | 2.12–2.16 | 29 | Rb3TlF6 |